## Relaxed crystal structures (calculated, ±0.05 eV per atom)

### Mg14CdSb
Space group Amm2 (No. 38), 32 atoms in the conventional cell
Cell: a = 10.245 Å, b = 6.478 Å, c = 10.873 Å
Mg ×2 at 0.5000 0.5000 0.8359
Mg ×2 at 0.5000 0.0000 0.8361
Mg ×4 at 0.0000 0.2510 0.5861
Mg ×4 at 0.5000 0.2500 0.5845
Mg ×8 at 0.2457 0.2468 0.4156
Mg ×4 at 0.2484 0.5000 0.6658
Mg ×4 at 0.2514 0.0000 0.6645
Cd ×2 at 0.0000 0.5000 0.8320
Sb ×2 at 0.0000 0.0000 0.8322
Volume 360.8 Å³ per formula unit, formation energy -0.57 eV per formula unit

---

### Mg6CdSb
Space group Amm2 (No. 38), 16 atoms in the conventional cell
Cell: a = 5.249 Å, b = 6.166 Å, c = 11.051 Å
Mg ×4 at 0.5000 0.2522 0.0909
Mg ×2 at 0.5000 0.0000 0.3337
Mg ×4 at 0.0000 0.7466 0.4054
Mg ×2 at 0.0000 0.0000 0.1625
Cd ×2 at 0.5000 0.5000 0.3619
Sb ×2 at 0.0000 0.5000 0.1491
Volume 178.9 Å³ per formula unit, formation energy -0.69 eV per formula unit

---

### MgSc2Cd
Space group Fm-3m (No. 225), 16 atoms in the conventional cell
Cell: a = 7.064 Å
Mg ×4 at 0.0000 0.0000 0.5000
Sc ×8 at 0.7500 0.7500 0.7500
Cd ×4 at 0.0000 0.0000 0.0000
Volume 88.1 Å³ per formula unit, formation energy -0.71 eV per formula unit

---

### MgScCd2
Space group Fm-3m (No. 225), 16 atoms in the conventional cell
Cell: a = 6.906 Å
Mg ×4 at 0.5000 0.5000 0.5000
Sc ×4 at 0.0000 0.0000 0.0000
Cd ×8 at 0.7500 0.2500 0.2500
Volume 82.4 Å³ per formula unit, formation energy -1.00 eV per formula unit